Relaxed crystal structures (calculated, ±0.05 eV/atom)

### Ca2CrWO6
Space group C2/m (No. 12), 20 atoms in the conventional cell
Cell: a = 9.349 Å, b = 5.422 Å, c = 5.449 Å, β = 125.52 °
Ca ×4; neighbours 12 O at 2.33–3.12 Å
Cr ×2; neighbours 6 O at 1.96 Å
W ×2; neighbours 6 O at 1.95 Å
O ×4; neighbours 1 W at 1.95 Å, 1 Cr at 1.97 Å, 4 Ca at 2.33–3.12 Å
O ×8; neighbours 1 W at 1.95 Å, 1 Cr at 1.96 Å, 4 Ca at 2.43–3.00 Å
Volume 112.4 Å³ per formula unit, formation energy -2.762 eV/atom

---

### CaCr4S8
Space group R-3m (No. 166), 39 atoms in the conventional cell
Cell: a = 7.194 Å, c = 16.688 Å
Ca ×3; neighbours 6 S at 2.66 Å
Cr ×3; neighbours 6 S at 2.34 Å
Cr ×9; neighbours 6 S at 2.41 Å
S ×18; neighbours 3 Cr at 2.34–2.41 Å, 1 Ca at 2.66 Å
S ×6; neighbours 3 Cr at 2.41 Å
Volume 249.3 Å³ per formula unit, formation energy -0.941 eV/atom

---

### Cs3Ca
Space group P6_3/mmc (No. 194), 8 atoms in the conventional cell
Cell: a = 9.923 Å, c = 8.011 Å
Cs ×6; neighbours 8 Cs at 4.74–5.18 Å, 4 Ca at 4.85–4.96 Å
Ca ×2; neighbours 12 Cs at 4.85–4.96 Å
Volume 341.6 Å³ per formula unit, formation energy 0.157 eV/atom

---

### Cs2CaF4
Space group I4/mmm (No. 139), 14 atoms in the conventional cell
Cell: a = 4.465 Å, c = 14.749 Å
Cs ×4; neighbours 9 F at 2.93–3.16 Å
Ca ×2; neighbours 6 F at 2.23 Å
F ×4; neighbours 2 Ca at 2.23 Å, 4 Cs at 3.14 Å
F ×4; neighbours 1 Ca at 2.25 Å, 5 Cs at 2.93–3.16 Å
Volume 147.0 Å³ per formula unit, formation energy -3.510 eV/atom

---

### Cs2NaCaF6
Space group Imm2 (No. 44), 20 atoms in the conventional cell
Cell: a = 6.425 Å, b = 8.730 Å, c = 6.840 Å
Cs ×4; neighbours 12 F at 2.99–3.80 Å
Na ×2; neighbours 6 F at 2.16–2.91 Å
Ca ×2; neighbours 6 F at 2.14–2.33 Å
F ×4; neighbours 1 Na at 2.21 Å, 1 Ca at 2.22 Å, 4 Cs at 3.04–3.80 Å
F ×4; neighbours 1 Ca at 2.33 Å, 1 Na at 2.91 Å, 4 Cs at 2.99–3.52 Å
F ×4; neighbours 1 Ca at 2.14 Å, 1 Na at 2.16 Å, 4 Cs at 3.13–3.28 Å
Volume 191.9 Å³ per formula unit, formation energy -2.953 eV/atom

---

### Cs5CaNi4F15
Space group P6_3/mmc (No. 194), 50 atoms in the conventional cell
Cell: a = 6.179 Å, c = 25.156 Å
Cs ×4; neighbours 12 F at 3.02–3.21 Å
Cs ×4; neighbours 12 F at 3.11–3.26 Å
Cs ×2; neighbours 12 F at 3.10–3.31 Å
Ca ×2; neighbours 6 F at 2.25 Å
Ni ×4; neighbours 6 F at 1.99–2.06 Å
Ni ×4; neighbours 6 F at 1.99–2.02 Å
F ×12; neighbours 2 Ni at 1.99–2.06 Å, 4 Cs at 3.02–3.31 Å
F ×12; neighbours 1 Ni at 1.99 Å, 1 Ca at 2.25 Å, 4 Cs at 3.10–3.26 Å
F ×6; neighbours 2 Ni at 2.02 Å, 4 Cs at 3.10–3.13 Å
Volume 415.8 Å³ per formula unit, formation energy -2.851 eV/atom